Crystal structures (computed, ±3 kJ/mol per atom)

### MgNi8Ti8O24
Space group P1 (No. 1), 41 atoms in the conventional cell
Cell: a = 5.528 Å, b = 8.938 Å, c = 8.976 Å, α = 67.85 °, β = 83.76 °, γ = 83.70 °
Mg ×1 at 0.9938 0.9968 0.0042; neighbours 6 O at 1.96–2.08 Å
Ti ×1 at 0.2904 0.8158 0.8229; neighbours 6 O at 1.87–2.13 Å, 1 Ni at 2.64 Å
Ti ×1 at 0.2096 0.4126 0.9284; neighbours 6 O at 1.89–2.14 Å, 1 Ti at 2.70 Å
Ti ×1 at 0.2079 0.9352 0.4160; neighbours 6 O at 1.85–2.12 Å
Ti ×1 at 0.7181 0.4278 0.4296; neighbours 6 O at 1.86–2.14 Å
Ti ×1 at 0.2906 0.5703 0.5749; neighbours 6 O at 1.84–2.15 Å
Ti ×1 at 0.7899 0.0700 0.5787; neighbours 6 O at 1.86–2.15 Å
Ti ×1 at 0.7893 0.5826 0.0749; neighbours 6 O at 1.84–2.14 Å
Ti ×1 at 0.3620 0.0976 0.0738; neighbours 6 O at 1.88–2.17 Å, 1 Ni at 2.64 Å, 1 Ti at 2.70 Å
Ni ×1 at 0.6586 0.9141 0.9167; neighbours 6 O at 1.98–2.11 Å, 1 Ti at 2.64 Å
Ni ×1 at 0.8057 0.8209 0.3317; neighbours 6 O at 2.02–2.23 Å
Ni ×1 at 0.8036 0.3348 0.8219; neighbours 6 O at 2.02–2.17 Å
Ni ×1 at 0.6994 0.6727 0.6725; neighbours 6 O at 2.02–2.16 Å
Ni ×1 at 0.3081 0.3275 0.3307; neighbours 6 O at 1.97–2.12 Å
Ni ×1 at 0.1981 0.1772 0.6693; neighbours 6 O at 2.02–2.15 Å
Ni ×1 at 0.2003 0.6723 0.1797; neighbours 6 O at 2.03–2.17 Å
Ni ×1 at 0.7228 0.1854 0.1849; neighbours 6 O at 1.98–2.24 Å, 1 Ti at 2.64 Å
O ×1 at 0.3351 0.7836 0.6221; neighbours 3 Ti at 1.92–2.15 Å, 1 Ni at 2.16 Å
O ×1 at 0.1504 0.6272 0.9638; neighbours 3 Ti at 1.87–2.14 Å, 1 Ni at 2.17 Å
O ×1 at 0.0010 0.9641 0.7867; neighbours 2 Ti at 1.93–2.15 Å, 1 Mg at 2.08 Å, 2 Ni at 2.11–2.15 Å
O ×1 at 0.0142 0.5286 0.7166; neighbours 2 Ti at 1.85–2.14 Å, 2 Ni at 2.03–2.05 Å
O ×1 at 0.8535 0.8849 0.5292; neighbours 2 Ti at 1.86–2.12 Å, 2 Ni at 2.06–2.11 Å
O ×1 at 0.8437 0.2778 0.6201; neighbours 2 Ti at 1.88–2.08 Å, 2 Ni at 2.04–2.08 Å
O ×1 at 0.8456 0.7827 0.1190; neighbours 1 Mg at 2.02 Å, 1 Ti at 2.03 Å, 3 Ni at 2.05–2.13 Å
O ×1 at 0.6333 0.7083 0.8831; neighbours 2 Ti at 1.90–2.06 Å, 2 Ni at 1.99–2.02 Å
O ×1 at 0.6777 0.1219 0.9711; neighbours 1 Ti at 1.88 Å, 1 Mg at 1.96 Å, 3 Ni at 2.02–2.24 Å
O ×1 at 0.6506 0.6158 0.4759; neighbours 2 Ti at 1.87–2.11 Å, 2 Ni at 2.02–2.06 Å
O ×1 at 0.4832 0.4732 0.7786; neighbours 2 Ti at 1.89–2.06 Å, 2 Ni at 2.03–2.11 Å
O ×1 at 0.5020 0.9742 0.2902; neighbours 2 Ti at 1.86–2.03 Å, 2 Ni at 2.02–2.20 Å
O ×1 at 0.4991 0.0212 0.7097; neighbours 2 Ti at 1.87–2.13 Å, 2 Ni at 1.99–2.02 Å
O ×1 at 0.5225 0.5298 0.2218; neighbours 2 Ti at 1.84–2.10 Å, 2 Ni at 2.05–2.12 Å
O ×1 at 0.3512 0.3850 0.5280; neighbours 2 Ti at 1.84–2.14 Å, 2 Ni at 2.03–2.06 Å
O ×1 at 0.3240 0.8844 0.0211; neighbours 1 Mg at 1.98 Å, 2 Ni at 1.98–2.03 Å, 2 Ti at 2.12–2.17 Å
O ×1 at 0.3612 0.2887 0.1272; neighbours 2 Ti at 1.94 Å, 2 Ni at 1.97–2.14 Å
O ×1 at 0.1586 0.2114 0.8868; neighbours 2 Ti at 2.00–2.02 Å, 1 Mg at 2.07 Å, 2 Ni at 2.07–2.17 Å
O ×1 at 0.1626 0.7214 0.3859; neighbours 2 Ti at 1.88–2.07 Å, 2 Ni at 2.04–2.10 Å
O ×1 at 0.1482 0.1166 0.4714; neighbours 2 Ti at 1.85–2.12 Å, 2 Ni at 2.06–2.09 Å
O ×1 at 0.9890 0.4741 0.2827; neighbours 2 Ti at 1.86–2.12 Å, 2 Ni at 2.06–2.08 Å
O ×1 at 0.0336 0.0309 0.2124; neighbours 2 Ti at 2.01–2.09 Å, 1 Mg at 2.04 Å, 2 Ni at 2.06–2.23 Å
O ×1 at 0.8612 0.3896 0.0300; neighbours 2 Ti at 1.91–2.04 Å, 2 Ni at 2.00–2.16 Å
O ×1 at 0.6634 0.2208 0.3916; neighbours 2 Ti at 1.86–2.06 Å, 2 Ni at 1.98–2.12 Å
Volume 407.2 Å³ per formula unit, formation energy -9651 kJ/mol

---

### MgNi8Ti8O24
Space group P1 (No. 1), 41 atoms in the conventional cell
Cell: a = 5.584 Å, b = 8.938 Å, c = 8.951 Å, α = 68.33 °, β = 83.72 °, γ = 84.11 °
Mg ×1 at 0.3818 0.8339 0.8408; neighbours 6 O at 1.95–2.35 Å
Ti ×1 at 0.7086 0.1835 0.1814; neighbours 6 O at 1.95–2.15 Å
Ti ×1 at 0.7945 0.0711 0.5837; neighbours 6 O at 1.84–2.13 Å
Ti ×1 at 0.7859 0.5903 0.0747; neighbours 6 O at 1.74–2.23 Å
Ti ×1 at 0.2852 0.5672 0.5696; neighbours 6 O at 1.83–2.17 Å
Ti ×1 at 0.7148 0.4231 0.4282; neighbours 6 O at 1.85–2.16 Å
Ti ×1 at 0.2129 0.4123 0.9370; neighbours 6 O at 1.84–2.22 Å
Ti ×1 at 0.2103 0.9338 0.4076; neighbours 6 O at 1.83–2.22 Å
Ti ×1 at 0.9660 0.9947 0.9783; neighbours 6 O at 1.85–2.25 Å, 1 Ni at 2.65 Å
Ni ×1 at 0.3477 0.0770 0.0757; neighbours 6 O at 1.95–2.15 Å, 1 Ti at 2.65 Å
Ni ×1 at 0.1996 0.6655 0.1820; neighbours 6 O at 1.98–2.15 Å
Ni ×1 at 0.2019 0.1778 0.6688; neighbours 6 O at 1.99–2.16 Å
Ni ×1 at 0.3020 0.3251 0.3281; neighbours 6 O at 2.00–2.18 Å
Ni ×1 at 0.6622 0.6685 0.6617; neighbours 6 O at 1.98–2.19 Å
Ni ×1 at 0.8030 0.3378 0.8187; neighbours 6 O at 2.02–2.14 Å
Ni ×1 at 0.8004 0.8232 0.3329; neighbours 6 O at 2.01–2.15 Å
Ni ×1 at 0.0086 0.7549 0.7522; neighbours 6 O at 2.02–2.10 Å
O ×1 at 0.6657 0.3849 0.2219; neighbours 3 Ti at 1.95–2.05 Å, 1 Ni at 2.18 Å
O ×1 at 0.8619 0.0321 0.3855; neighbours 3 Ti at 1.92–2.05 Å, 1 Ni at 2.15 Å
O ×1 at 0.0079 0.2133 0.0230; neighbours 3 Ti at 2.04–2.17 Å, 2 Ni at 2.14 Å
O ×1 at 0.9872 0.2824 0.4735; neighbours 2 Ti at 1.85–2.12 Å, 2 Ni at 2.05–2.09 Å
O ×1 at 0.1499 0.4629 0.1191; neighbours 2 Ti at 1.84–2.23 Å, 2 Ni at 2.04–2.14 Å
O ×1 at 0.1545 0.3839 0.7200; neighbours 2 Ti at 1.85–2.11 Å, 2 Ni at 2.04–2.08 Å
O ×1 at 0.1432 0.8835 0.2122; neighbours 2 Ti at 2.04–2.25 Å, 3 Ni at 2.05–2.11 Å
O ×1 at 0.3619 0.1176 0.2883; neighbours 2 Ti at 1.83–2.10 Å, 2 Ni at 2.00–2.08 Å
O ×1 at 0.2917 0.0306 0.8859; neighbours 1 Ti at 1.92 Å, 1 Mg at 1.95 Å, 2 Ni at 1.95–1.99 Å
O ×1 at 0.3474 0.5195 0.3864; neighbours 2 Ti at 1.83–2.16 Å, 2 Ni at 2.02–2.04 Å
O ×1 at 0.5252 0.2154 0.5295; neighbours 2 Ti at 1.86–2.08 Å, 2 Ni at 2.06–2.17 Å
O ×1 at 0.5085 0.7001 0.0469; neighbours 1 Ti at 1.74 Å, 1 Mg at 1.95 Å, 1 Ni at 1.98 Å
O ×1 at 0.5039 0.2936 0.9730; neighbours 2 Ti at 1.84–2.15 Å, 2 Ni at 2.02–2.05 Å
O ×1 at 0.4717 0.7779 0.4642; neighbours 2 Ti at 1.88–2.10 Å, 2 Ni at 2.03–2.06 Å
O ×1 at 0.6367 0.4706 0.6159; neighbours 2 Ti at 1.88–2.08 Å, 2 Ni at 1.98–2.03 Å
O ×1 at 0.6888 0.9855 0.1246; neighbours 2 Ti at 1.90–2.03 Å, 2 Ni at 2.01 Å
O ×1 at 0.6809 0.8724 0.7029; neighbours 1 Ti at 1.84 Å, 1 Mg at 1.95 Å, 2 Ni at 2.00–2.02 Å
O ×1 at 0.8450 0.1207 0.7828; neighbours 2 Ti at 1.85–2.04 Å, 2 Ni at 2.07–2.16 Å
O ×1 at 0.8453 0.6154 0.2837; neighbours 2 Ti at 1.89–2.03 Å, 2 Ni at 2.05–2.10 Å
O ×1 at 0.8529 0.5412 0.8800; neighbours 2 Ti at 1.94–2.22 Å, 3 Ni at 2.05–2.19 Å
O ×1 at 0.0074 0.7149 0.5354; neighbours 2 Ti at 1.90–2.22 Å, 3 Ni at 2.10–2.12 Å
O ×1 at 0.0063 0.7829 0.9701; neighbours 2 Ti at 1.91–2.08 Å, 2 Ni at 2.05–2.15 Å, 1 Mg at 2.28 Å
O ×1 at 0.1541 0.9661 0.6164; neighbours 2 Ti at 1.98–2.13 Å, 2 Ni at 2.03–2.16 Å, 1 Mg at 2.35 Å
O ×1 at 0.3272 0.6203 0.7828; neighbours 2 Ti at 1.98–2.17 Å, 2 Ni at 2.03–2.06 Å, 1 Mg at 2.21 Å
Volume 411.8 Å³ per formula unit, formation energy -9657 kJ/mol

---

### MgNi2Ti2O6
Space group P1 (No. 1), 11 atoms in the conventional cell
Cell: a = 5.052 Å, b = 5.104 Å, c = 5.757 Å, α = 63.88 °, β = 89.07 °, γ = 60.83 °
Mg ×1 at 0.7151 0.5864 0.1279; neighbours 6 O at 2.00–2.47 Å
Ti ×1 at 0.1489 0.6740 0.4960; neighbours 6 O at 1.91–2.26 Å, 1 Ti at 2.79 Å
Ti ×1 at 0.5394 0.9501 0.5595; neighbours 6 O at 1.93–2.10 Å, 1 Ni at 2.60 Å, 1 Ti at 2.79 Å
Ni ×1 at 0.3481 0.3043 0.0399; neighbours 6 O at 2.02–2.08 Å, 1 Ti at 2.60 Å
Ni ×1 at 0.9398 0.1353 0.7916; neighbours 3 O at 1.94–1.98 Å
O ×1 at 0.4258 0.8301 0.3077; neighbours 2 Ti at 1.99–2.01 Å, 1 Mg at 2.02 Å, 1 Ni at 2.05 Å
O ×1 at 0.2990 0.7576 0.7735; neighbours 2 Ni at 1.94–2.02 Å, 2 Ti at 2.00–2.07 Å, 1 Mg at 2.47 Å
O ×1 at 0.9220 0.5231 0.7997; neighbours 2 Ti at 1.93–2.14 Å, 2 Ni at 1.96–2.05 Å, 1 Mg at 2.22 Å
O ×1 at 0.1383 0.4410 0.3162; neighbours 2 Ti at 1.91–2.10 Å, 1 Mg at 2.03 Å, 1 Ni at 2.08 Å
O ×1 at 0.7474 0.1312 0.2945; neighbours 2 Ti at 1.98 Å, 1 Mg at 2.00 Å, 1 Ni at 2.05 Å
O ×1 at 0.5488 0.1331 0.7877; neighbours 2 Ti at 1.93–2.26 Å, 2 Ni at 1.98–2.03 Å, 1 Mg at 2.30 Å
Volume 112.6 Å³ per formula unit, formation energy -2512 kJ/mol

---

### MgNi8Ti8O24
Space group P1 (No. 1), 41 atoms in the conventional cell
Cell: a = 5.565 Å, b = 8.931 Å, c = 8.976 Å, α = 68.57 °, β = 84.32 °, γ = 84.58 °
Mg ×1 at 0.6143 0.9124 0.9096; neighbours 6 O at 1.93–2.25 Å
Ti ×1 at 0.0491 0.7644 0.7640; neighbours 6 O at 1.88–2.17 Å
Ti ×1 at 0.2058 0.4055 0.9278; neighbours 6 O at 1.85–2.17 Å
Ti ×1 at 0.1977 0.9372 0.4152; neighbours 6 O at 1.86–2.15 Å, 1 Ti at 2.70 Å
Ti ×1 at 0.7100 0.4268 0.4248; neighbours 6 O at 1.87–2.14 Å, 2 Ti at 2.88–2.90 Å
Ti ×1 at 0.2872 0.5705 0.5618; neighbours 6 O at 1.83–2.15 Å
Ti ×1 at 0.7755 0.0819 0.5730; neighbours 6 O at 1.75–2.18 Å, 1 Ti at 2.88 Å
Ti ×1 at 0.7909 0.5730 0.0792; neighbours 6 O at 1.84–2.18 Å, 1 Ti at 2.90 Å
Ti ×1 at 0.3437 0.0662 0.1012; neighbours 6 O at 1.88–2.22 Å, 2 Ni at 2.51–2.63 Å, 1 Ti at 2.70 Å
Ni ×1 at 0.9859 0.9936 0.9967; neighbours 6 O at 2.00–2.11 Å, 1 Ti at 2.51 Å
Ni ×1 at 0.8028 0.8169 0.3276; neighbours 6 O at 1.98–2.31 Å
Ni ×1 at 0.7875 0.3264 0.8259; neighbours 6 O at 2.02–2.28 Å
Ni ×1 at 0.6607 0.6664 0.6742; neighbours 6 O at 1.98–2.15 Å
Ni ×1 at 0.2999 0.3271 0.3240; neighbours 6 O at 2.01–2.13 Å
Ni ×1 at 0.1966 0.1729 0.6679; neighbours 6 O at 1.97–2.15 Å
Ni ×1 at 0.1948 0.6728 0.1707; neighbours 6 O at 1.98–2.14 Å
Ni ×1 at 0.7143 0.1802 0.1767; neighbours 6 O at 2.01–2.20 Å, 1 Ti at 2.63 Å
O ×1 at 0.3271 0.7751 0.6218; neighbours 3 Ti at 1.89–2.12 Å, 1 Ni at 2.03 Å
O ×1 at 0.1540 0.6164 0.9628; neighbours 3 Ti at 1.90–2.18 Å, 1 Ni at 2.14 Å
O ×1 at 0.9814 0.9685 0.7802; neighbours 2 Ti at 1.88–2.15 Å, 2 Ni at 2.04–2.15 Å, 1 Mg at 2.25 Å
O ×1 at 0.0133 0.5457 0.7179; neighbours 3 Ti at 1.94–2.17 Å, 2 Ni at 2.15–2.28 Å
O ×1 at 0.8619 0.8707 0.5542; neighbours 3 Ti at 1.97–2.15 Å, 2 Ni at 2.11–2.31 Å
O ×1 at 0.8416 0.2853 0.6135; neighbours 2 Ti at 1.87–2.05 Å, 2 Ni at 2.06–2.15 Å
O ×1 at 0.8416 0.7786 0.1152; neighbours 3 Ni at 2.02–2.12 Å, 1 Ti at 2.03 Å, 1 Mg at 2.24 Å
O ×1 at 0.7105 0.7089 0.8705; neighbours 2 Ti at 1.89–2.05 Å, 1 Ni at 1.98 Å, 1 Mg at 1.99 Å
O ×1 at 0.6623 0.1147 0.9757; neighbours 1 Ti at 2.00 Å, 3 Ni at 2.00–2.14 Å, 1 Mg at 2.14 Å
O ×1 at 0.6356 0.6158 0.4729; neighbours 2 Ti at 1.89–2.04 Å, 2 Ni at 2.04 Å
O ×1 at 0.4732 0.4649 0.7784; neighbours 2 Ti at 1.88–2.15 Å, 2 Ni at 2.03 Å
O ×1 at 0.5133 0.9700 0.2923; neighbours 2 Ti at 1.91–1.97 Å, 2 Ni at 1.98–2.14 Å
O ×1 at 0.5073 0.0443 0.6971; neighbours 1 Ti at 1.75 Å, 1 Mg at 1.96 Å, 1 Ni at 1.97 Å
O ×1 at 0.5150 0.5289 0.2150; neighbours 2 Ti at 1.84–2.13 Å, 2 Ni at 2.08–2.13 Å
O ×1 at 0.3445 0.3834 0.5212; neighbours 2 Ti at 1.83–2.14 Å, 2 Ni at 2.05 Å
O ×1 at 0.3170 0.8868 0.0437; neighbours 1 Ti at 1.88 Å, 1 Mg at 1.93 Å, 2 Ni at 1.98–2.00 Å
O ×1 at 0.3475 0.2852 0.1170; neighbours 2 Ti at 1.85–2.01 Å, 2 Ni at 2.01–2.20 Å
O ×1 at 0.1518 0.2132 0.8849; neighbours 2 Ti at 1.95–2.22 Å, 3 Ni at 2.09–2.20 Å
O ×1 at 0.1503 0.7165 0.3823; neighbours 2 Ti at 1.84–2.14 Å, 2 Ni at 2.06–2.08 Å
O ×1 at 0.1437 0.1219 0.4669; neighbours 2 Ti at 1.86–2.18 Å, 2 Ni at 2.03–2.07 Å
O ×1 at 0.9819 0.4728 0.2788; neighbours 2 Ti at 1.87–2.04 Å, 2 Ni at 2.08–2.11 Å
O ×1 at 0.0104 0.0275 0.2157; neighbours 3 Ni at 2.01–2.16 Å, 2 Ti at 2.02 Å
O ×1 at 0.8551 0.3842 0.0252; neighbours 2 Ti at 1.91–2.05 Å, 2 Ni at 2.01–2.11 Å
O ×1 at 0.6561 0.2257 0.3814; neighbours 2 Ti at 1.87–2.03 Å, 2 Ni at 2.01–2.13 Å
Volume 412.5 Å³ per formula unit, formation energy -9626 kJ/mol

---

### MgZnNiTi3O9
Space group P3 (No. 143), 30 atoms in the conventional cell
Cell: a = 5.035 Å, c = 13.810 Å
Mg ×1 at 0.3333 0.6667 0.3136; neighbours 6 O at 2.04–2.14 Å
Mg ×1 at 0.0000 0.0000 0.6453; neighbours 6 O at 2.04–2.14 Å
Ti ×1 at 0.0000 0.0000 0.8540; neighbours 6 O at 1.86–2.08 Å
Ti ×1 at 0.6667 0.3333 0.1885; neighbours 6 O at 1.87–2.07 Å
Ti ×1 at 0.3333 0.6667 0.5226; neighbours 6 O at 1.86–2.09 Å
Ti ×1 at 0.3333 0.6667 0.8103; neighbours 6 O at 1.87–2.08 Å
Ti ×1 at 0.0000 0.0000 0.1465; neighbours 6 O at 1.86–2.08 Å
Ti ×1 at 0.6667 0.3333 0.4774; neighbours 6 O at 1.86–2.09 Å
Zn ×1 at 0.6667 0.3333 0.9714; neighbours 6 O at 2.01–2.24 Å
Zn ×1 at 0.3333 0.6667 0.0263; neighbours 6 O at 2.02–2.20 Å
Ni ×1 at 0.0000 0.0000 0.3519; neighbours 6 O at 2.05–2.11 Å
Ni ×1 at 0.6667 0.3333 0.6841; neighbours 6 O at 2.05–2.10 Å
O ×3 at 0.9614 0.6493 0.0887; neighbours 2 Ti at 1.86–2.07 Å, 2 Zn at 2.02–2.24 Å
O ×3 at 0.6313 0.9811 0.4208; neighbours 2 Ti at 1.86–2.09 Å, 1 Ni at 2.05 Å, 1 Mg at 2.14 Å
O ×3 at 0.2981 0.3149 0.7529; neighbours 2 Ti at 1.87–2.08 Å, 1 Ni at 2.05 Å, 1 Mg at 2.14 Å
O ×3 at 0.7038 0.6839 0.2480; neighbours 2 Ti at 1.87–2.08 Å, 1 Mg at 2.04 Å, 1 Ni at 2.11 Å
O ×3 at 0.3715 0.0183 0.5802; neighbours 2 Ti at 1.86–2.09 Å, 1 Mg at 2.04 Å, 1 Ni at 2.10 Å
O ×3 at 0.0397 0.3510 0.9121; neighbours 2 Ti at 1.86–2.08 Å, 2 Zn at 2.01–2.20 Å
Volume 151.6 Å³ per formula unit, formation energy -4087 kJ/mol

---

### Tl4MgNi4O12
Space group P1 (No. 1), 21 atoms in the conventional cell
Cell: a = 5.466 Å, b = 5.601 Å, c = 8.639 Å, α = 78.08 °, β = 83.09 °, γ = 82.08 °
Mg ×1 at 0.4410 0.7502 0.8754; neighbours 5 O at 1.95–2.06 Å
Tl ×1 at 0.5127 0.5285 0.2525; neighbours 8 O at 2.14–3.11 Å
Tl ×1 at 0.9705 0.9952 0.7128; neighbours 5 O at 2.16–2.32 Å
Tl ×1 at 0.4042 0.4022 0.6700; neighbours 6 O at 2.13–2.50 Å
Tl ×1 at 0.0351 0.9901 0.2280; neighbours 5 O at 2.09–2.54 Å
Ni ×1 at 0.9946 0.5612 0.0261; neighbours 5 O at 1.86–2.01 Å
Ni ×1 at 0.9907 0.4307 0.4533; neighbours 5 O at 1.84–2.09 Å
Ni ×1 at 0.5283 0.9548 0.4619; neighbours 5 O at 1.98–2.05 Å
Ni ×1 at 0.5534 0.1110 0.0280; neighbours 5 O at 2.01–2.12 Å
O ×1 at 0.3259 0.2902 0.4497; neighbours 2 Ni at 1.89–2.03 Å, 2 Tl at 2.18–2.23 Å
O ×1 at 0.3187 0.4165 0.9592; neighbours 2 Ni at 1.92–2.02 Å, 1 Mg at 2.03 Å, 2 Tl at 2.50–3.07 Å
O ×1 at 0.3257 0.7968 0.6521; neighbours 1 Ni at 1.99 Å, 1 Mg at 2.06 Å, 2 Tl at 2.16 Å
O ×1 at 0.8562 0.0986 0.4554; neighbours 2 Ni at 2.05–2.09 Å, 2 Tl at 2.25–2.32 Å
O ×1 at 0.8082 0.2807 0.1032; neighbours 2 Ni at 1.95–2.03 Å, 2 Tl at 2.09–2.41 Å
O ×1 at 0.0713 0.5874 0.2427; neighbours 2 Ni at 1.88–2.01 Å, 3 Tl at 2.22–3.11 Å
O ×1 at 0.1072 0.8679 0.9569; neighbours 1 Ni at 1.86 Å, 1 Mg at 1.95 Å, 2 Tl at 2.26–2.54 Å
O ×1 at 0.9892 0.3893 0.6740; neighbours 1 Ni at 1.87 Å, 2 Tl at 2.18–2.28 Å
O ×1 at 0.5870 0.0741 0.7991; neighbours 1 Ni at 2.01 Å, 1 Mg at 2.03 Å, 2 Tl at 2.13–2.16 Å
O ×1 at 0.6772 0.7337 0.0373; neighbours 2 Ni at 1.87–2.12 Å, 1 Mg at 2.00 Å, 1 Tl at 2.14 Å
O ×1 at 0.4202 0.9643 0.2497; neighbours 2 Ni at 1.98–2.01 Å, 2 Tl at 2.12–2.42 Å
O ×1 at 0.6780 0.6015 0.4627; neighbours 2 Ni at 1.84–2.03 Å, 2 Tl at 2.26–2.38 Å
Volume 255.1 Å³ per formula unit, formation energy -2031 kJ/mol

---

### Mg14NiVO16
Space group Pmmm (No. 47), 32 atoms in the conventional cell
Cell: a = 4.195 Å, b = 8.382 Å, c = 8.384 Å
Mg ×1 at 0.0000 0.0000 0.5000; neighbours 6 O at 2.08 Å
Mg ×1 at 0.0000 0.0000 0.0000; neighbours 6 O at 2.06–2.10 Å
Mg ×2 at 0.5000 0.5000 0.7476; neighbours 6 O at 2.08–2.12 Å
Mg ×2 at 0.5000 0.0000 0.7497; neighbours 6 O at 2.09 Å
Mg ×2 at 0.5000 0.7490 0.5000; neighbours 6 O at 2.09–2.10 Å
Mg ×2 at 0.5000 0.7512 0.0000; neighbours 6 O at 2.09–2.11 Å
Mg ×4 at 0.0000 0.7500 0.7487; neighbours 6 O at 2.09–2.11 Å
V ×1 at 0.0000 0.5000 0.0000; neighbours 6 O at 2.10–2.13 Å
Ni ×1 at 0.0000 0.5000 0.5000; neighbours 6 O at 2.07–2.11 Å
O ×2 at 0.0000 0.7513 0.5000; neighbours 5 Mg at 2.08 Å, 1 Ni at 2.11 Å
O ×2 at 0.0000 0.7539 0.0000; neighbours 5 Mg at 2.06–2.11 Å, 1 V at 2.13 Å
O ×4 at 0.5000 0.7493 0.7500; neighbours 6 Mg at 2.09 Å
O ×1 at 0.5000 0.5000 0.5000; neighbours 4 Mg at 2.08 Å, 2 Ni at 2.10 Å
O ×1 at 0.5000 0.5000 0.0000; neighbours 2 V at 2.10 Å, 4 Mg at 2.11 Å
O ×1 at 0.5000 0.0000 0.5000; neighbours 6 Mg at 2.09 Å
O ×1 at 0.5000 0.0000 0.0000; neighbours 6 Mg at 2.09 Å
O ×2 at 0.0000 0.5000 0.7468; neighbours 1 Ni at 2.07 Å, 4 Mg at 2.10 Å, 1 V at 2.12 Å
O ×2 at 0.0000 0.0000 0.7494; neighbours 6 Mg at 2.09 Å
Volume 294.8 Å³ per formula unit, formation energy -9090 kJ/mol

---

### MgNi2W2O8
Space group P1 (No. 1), 13 atoms in the conventional cell
Cell: a = 4.942 Å, b = 5.137 Å, c = 5.907 Å, α = 96.30 °, β = 104.17 °, γ = 96.40 °
Mg ×1 at 0.5358 0.4890 0.2465; neighbours 6 O at 1.99–2.24 Å
Ni ×1 at 0.4964 0.0323 0.4856; neighbours 4 O at 1.92–2.07 Å, 1 W at 2.58 Å
Ni ×1 at 0.5010 0.5946 0.7405; neighbours 6 O at 2.02–2.17 Å
W ×1 at 0.9891 0.2641 0.8193; neighbours 6 O at 1.77–2.09 Å
W ×1 at 0.0448 0.8316 0.1637; neighbours 6 O at 1.79–2.11 Å, 1 Ni at 2.58 Å
O ×1 at 0.2531 0.2038 0.6714; neighbours 1 W at 1.77 Å, 2 Ni at 2.02–2.17 Å
O ×1 at 0.7237 0.3858 0.5587; neighbours 2 Ni at 1.97–2.03 Å, 1 W at 1.97 Å, 1 Mg at 2.01 Å
O ×1 at 0.7745 0.8876 0.3084; neighbours 1 W at 1.79 Å, 1 Ni at 2.07 Å, 1 Mg at 2.19 Å
O ×1 at 0.2810 0.6848 0.4128; neighbours 2 Ni at 1.92–2.10 Å, 1 W at 1.92 Å, 1 Mg at 2.06 Å
O ×1 at 0.2219 0.1706 0.1301; neighbours 2 W at 1.91–2.05 Å, 1 Mg at 2.05 Å
O ×1 at 0.7857 0.4738 0.0280; neighbours 1 Mg at 1.99 Å, 2 W at 2.06–2.08 Å, 1 Ni at 2.12 Å
O ×1 at 0.2371 0.6318 0.9517; neighbours 2 W at 2.01–2.09 Å, 1 Ni at 2.02 Å, 1 Mg at 2.24 Å
O ×1 at 0.7947 0.9254 0.8479; neighbours 2 W at 1.94–2.11 Å, 1 Ni at 2.04 Å
Volume 143.0 Å³ per formula unit, formation energy -2387 kJ/mol